## Relaxed crystal structures (computed, ±0.05 eV per atom)

InH41Si4C15O
Space group P2_1/c (No. 14), 248 atoms in the conventional cell
Cell: a = 16.190 Å, b = 8.869 Å, c = 21.345 Å, β = 130.66 °
In: neighbours 2 O at 2.15–2.18 Å, 2 C at 2.18 Å
Si: neighbours 4 C at 1.86–1.88 Å
H: neighbours 1 C at 1.09 Å
C: neighbours 1 to 3 H at 1.09 Å, 0 to 1 O at 1.42 Å, 0 to 2 Si at 1.86–1.88 Å, 0 to 1 In at 2.18 Å
O: neighbours 1 C at 1.42 Å, 2 In at 2.15–2.18 Å
Volume 581.2 Å³ per formula unit, formation energy −14.59 eV per formula unit

Sr3As4
Space group Fdd2 (No. 43), 56 atoms in the conventional cell
Cell: a = 14.780 Å, b = 17.770 Å, c = 5.949 Å
Sr ×16 at 0.4976 0.1673 0.7763; neighbours 8 As at 3.14–3.29 Å, 8 Sr at 4.09–4.34 Å
Sr ×8 at 0.2500 0.2500 0.9982; neighbours 8 As at 3.13–3.27 Å, 8 Sr at 4.09–4.34 Å
As ×16 at 0.1638 0.2529 0.4961; neighbours 2 As at 2.48–2.55 Å, 6 Sr at 3.17–3.27 Å
As ×16 at 0.4144 0.3302 0.7690; neighbours 1 As at 2.48 Å, 6 Sr at 3.13–3.29 Å
Volume 195.3 Å³ per formula unit, formation energy −7.71 eV per formula unit

Ag2Ti4O9
Space group P-1 (No. 2), 30 atoms in the conventional cell
Cell: a = 3.746 Å, b = 8.752 Å, c = 11.974 Å, α = 106.59 °, β = 90.59 °, γ = 97.03 °
Ti ×2 at 0.2404 0.4937 0.6642; neighbours 6 O at 1.72–2.31 Å
Ti ×2 at 0.7829 0.5990 0.1052; neighbours 6 O at 1.77–2.17 Å
Ti ×2 at 0.1976 0.3113 0.1251; neighbours 6 O at 1.78–2.20 Å
Ti ×2 at 0.1854 0.2290 0.3641; neighbours 6 O at 1.72–2.31 Å
Ag ×2 at 0.5812 0.8911 0.3805; neighbours 3 O at 2.20–2.37 Å
Ag ×2 at 0.5194 0.9655 0.1229; neighbours 3 O at 2.17–2.62 Å
O ×2 at 0.2442 0.4529 0.2966; neighbours 4 Ti at 1.95–2.31 Å
O ×2 at 0.1877 0.3188 0.7412; neighbours 2 Ti at 1.77–1.99 Å, 1 Ag at 2.27 Å
O ×2 at 0.8307 0.7728 0.0408; neighbours 2 Ti at 1.88–1.91 Å, 1 Ag at 2.17 Å
O ×2 at 0.7174 0.3737 0.1388; neighbours 4 Ti at 1.94–2.31 Å
O ×2 at 0.1533 0.0447 0.3895; neighbours 1 Ti at 1.72 Å, 2 Ag at 2.20–2.37 Å
O ×2 at 0.2166 0.3681 0.5242; neighbours 2 Ti at 1.72–1.95 Å
O ×2 at 0.2630 0.5376 0.0779; neighbours 4 Ti at 1.94–2.20 Å
O ×2 at 0.3014 0.7150 0.6469; neighbours 3 Ti at 1.94–1.99 Å
O ×2 at 0.1487 0.1408 0.1797; neighbours 2 Ti at 1.78–2.12 Å, 2 Ag at 2.17–2.62 Å
Volume 186.5 Å³ per formula unit, formation energy −39.67 eV per formula unit

Na2ErMoPO8
Space group Ibca (No. 73), 104 atoms in the conventional cell
Cell: a = 6.837 Å, b = 12.014 Å, c = 17.860 Å
Na ×16 at 0.5106 0.4464 0.3464; neighbours 6 O at 2.27–2.98 Å
Er ×8 at 0.7500 0.3217 0.0000; neighbours 8 O at 2.25–2.41 Å
Mo ×8 at 0.0000 0.7500 0.1781; neighbours 4 O at 1.75–1.78 Å
P ×8 at 0.7500 0.0686 0.0000; neighbours 4 O at 1.53 Å
O ×16 at 0.5385 0.6298 0.7683; neighbours 1 Mo at 1.75 Å, 2 Na at 2.27–2.63 Å
O ×16 at 0.7618 0.4923 0.0684; neighbours 1 P at 1.53 Å, 2 Na at 2.35–2.41 Å, 1 Er at 2.39 Å
O ×16 at 0.5746 0.1482 0.9924; neighbours 1 P at 1.54 Å, 2 Er at 2.25–2.41 Å, 1 Na at 2.88 Å
O ×16 at 0.7894 0.2725 0.8787; neighbours 1 Mo at 1.78 Å, 1 Er at 2.26 Å, 1 Na at 2.98 Å
Volume 183.4 Å³ per formula unit, formation energy −35.60 eV per formula unit

ErCo3Ni2
Space group P6/mmm (No. 191), 6 atoms in the conventional cell
Cell: a = 4.818 Å, c = 4.027 Å
Er ×1 at 0.0000 0.0000 0.0000; neighbours 6 Ni at 2.78 Å, 12 Co at 3.14 Å, 2 Er at 4.03 Å
Co ×3 at 0.5000 0.0000 0.5000; neighbours 4 Co at 2.41 Å, 4 Ni at 2.45 Å, 4 Er at 3.14 Å
Ni ×2 at 0.3333 0.6667 0.0000; neighbours 6 Co at 2.45 Å, 3 Er at 2.78 Å, 3 Ni at 2.78 Å
Volume 81.0 Å³ per formula unit, formation energy −1.13 eV per formula unit

SrMgCuP2O8
Space group P-1 (No. 2), 26 atoms in the conventional cell
Cell: a = 5.568 Å, b = 6.573 Å, c = 9.053 Å, α = 109.38 °, β = 101.53 °, γ = 99.31 °
Sr ×2 at 0.2634 0.7989 0.0606; neighbours 9 O at 2.50–3.38 Å
Mg ×2 at 0.9979 0.4182 0.6506; neighbours 6 O at 2.05–2.32 Å
Cu ×2 at 0.6422 0.8540 0.5479; neighbours 5 O at 1.90–2.27 Å
P ×2 at 0.3909 0.4262 0.2432; neighbours 4 O at 1.52–1.55 Å
P ×2 at 0.8419 0.0267 0.2992; neighbours 4 O at 1.51–1.57 Å
O ×2 at 0.8407 0.5541 0.8728; neighbours 1 P at 1.54 Å, 1 Mg at 2.32 Å, 2 Sr at 2.53–2.59 Å
O ×2 at 0.6406 0.4807 0.2017; neighbours 1 P at 1.53 Å, 1 Mg at 2.05 Å, 1 Sr at 2.69 Å
O ×2 at 0.6537 0.8057 0.7509; neighbours 1 P at 1.52 Å, 1 Cu at 1.96 Å, 1 Sr at 2.50 Å
O ×2 at 0.9501 0.1035 0.6756; neighbours 1 P at 1.57 Å, 1 Cu at 2.00 Å, 1 Mg at 2.13 Å, 1 Sr at 2.81 Å
O ×2 at 0.0373 0.7244 0.5934; neighbours 1 P at 1.55 Å, 2 Mg at 2.05–2.23 Å
O ×2 at 0.2536 0.0131 0.8786; neighbours 1 P at 1.51 Å, 3 Sr at 2.50–3.38 Å
O ×2 at 0.3828 0.5955 0.4080; neighbours 1 P at 1.55 Å, 1 Cu at 1.90 Å, 1 Mg at 2.06 Å
O ×2 at 0.6212 0.9362 0.3579; neighbours 1 P at 1.54 Å, 2 Cu at 1.96–2.27 Å, 1 Sr at 2.77 Å
Volume 148.4 Å³ per formula unit, formation energy −35.23 eV per formula unit